# Relaxed crystal structures (calculated, ±0.03 eV/atom)

### Li7Co3Mn2O12
Space group Pm (No. 6), 24 atoms in the conventional cell
Cell: a = 4.970 Å, b = 2.812 Å, c = 13.934 Å, β = 90.77 °
Li ×1 at 0.3402 0.0000 0.8251
Li ×1 at 0.1541 0.5000 0.6507
Li ×1 at 0.9948 0.0000 0.5021
Li ×1 at 0.8381 0.5000 0.3424
Li ×1 at 0.6662 0.0000 0.1761
Li ×1 at 0.5003 0.5000 0.0023
Li ×1 at 0.6576 0.0000 0.6603
Mn ×1 at 0.0042 0.0000 0.0033
Mn ×1 at 0.8264 0.5000 0.8277
Co ×1 at 0.5038 0.5000 0.5010
Co ×1 at 0.3348 0.0000 0.3333
Co ×1 at 0.1670 0.5000 0.1692
O ×1 at 0.1483 0.5000 0.9257
O ×1 at 0.9871 0.0000 0.7608
O ×1 at 0.8087 0.5000 0.5742
O ×1 at 0.6362 0.0000 0.4177
O ×1 at 0.4710 0.5000 0.2522
O ×1 at 0.3076 0.0000 0.0882
O ×1 at 0.5268 0.5000 0.7610
O ×1 at 0.3461 0.0000 0.5720
O ×1 at 0.1974 0.5000 0.4094
O ×1 at 0.0296 0.0000 0.2459
O ×1 at 0.8543 0.5000 0.0822
O ×1 at 0.6991 0.0000 0.9172
Volume 194.8 Å³ per formula unit, formation energy -1.905 eV/atom

### Li9Co5Mn2O16
Space group P1 (No. 1), 32 atoms in the conventional cell
Cell: a = 5.602 Å, b = 6.339 Å, c = 8.011 Å, α = 90.87 °, β = 90.09 °, γ = 116.15 °
Li ×1 at 0.2388 0.4990 0.0194
Li ×1 at 0.8771 0.2558 0.7460
Li ×1 at 0.6178 0.7475 0.2542
Li ×1 at 1.0000 0.0114 0.4850
Li ×1 at 0.3759 0.2453 0.7429
Li ×1 at 0.7564 0.4893 0.0191
Li ×1 at 0.1265 0.7411 0.2546
Li ×1 at 0.5124 0.0115 0.4807
Li ×1 at 0.8723 0.2541 0.2551
Mn ×1 at 0.0009 0.0048 0.0083
Mn ×1 at 0.6237 0.7491 0.7467
Co ×1 at 0.2468 0.4981 0.4972
Co ×1 at 0.5013 0.0001 0.0020
Co ×1 at 0.1243 0.7485 0.7490
Co ×1 at 0.7511 0.4983 0.4972
Co ×1 at 0.3767 0.2516 0.2498
O ×1 at 0.8675 0.2253 0.9949
O ×1 at 0.4883 0.9768 0.7573
O ×1 at 0.2546 0.4890 0.2629
O ×1 at 0.6181 0.7363 0.5132
O ×1 at 0.9896 0.9782 0.7586
O ×1 at 0.3636 0.2289 0.0073
O ×1 at 0.7313 0.4899 0.2630
O ×1 at 0.1134 0.7278 0.5128
O ×1 at 0.6367 0.7689 0.9885
O ×1 at 0.2655 0.5222 0.7428
O ×1 at 0.0123 0.0052 0.2340
O ×1 at 0.3854 0.2707 0.4882
O ×1 at 0.7571 0.5217 0.7429
O ×1 at 0.1341 0.7692 0.9878
O ×1 at 0.4933 0.0099 0.2350
O ×1 at 0.8875 0.2741 0.5035
Volume 255.3 Å³ per formula unit, formation energy -1.894 eV/atom

### Li9Co5Mn2O16
Space group Cm (No. 8), 64 atoms in the conventional cell
Cell: a = 20.712 Å, b = 2.837 Å, c = 10.041 Å, β = 112.71 °
Li ×2 at 0.6370 0.0000 0.2013
Li ×2 at 0.8668 0.0000 0.5537
Li ×2 at 0.6350 0.5000 0.9456
Li ×2 at 0.6282 0.5000 0.4574
Li ×2 at 0.8648 0.5000 0.7994
Li ×2 at 0.6304 0.0000 0.6911
Li ×2 at 0.8630 0.0000 0.0478
Li ×2 at 0.8778 0.5000 0.3313
Li ×2 at 0.7511 0.5000 0.3748
Mn ×2 at 0.9961 0.0000 0.9875
Mn ×2 at 0.5009 0.0000 0.2557
Co ×2 at 0.5001 0.0000 0.7476
Co ×2 at 0.7565 0.0000 0.1535
Co ×2 at 0.5036 0.5000 0.5097
Co ×2 at 0.7484 0.5000 0.8718
Co ×2 at 0.7451 0.0000 0.5946
O ×2 at 0.5512 0.0000 0.9566
O ×2 at 0.8153 0.0000 0.3372
O ×2 at 0.5527 0.5000 0.7130
O ×2 at 0.5483 0.5000 0.1964
O ×2 at 0.8128 0.5000 0.5980
O ×2 at 0.5594 0.0000 0.4807
O ×2 at 0.8031 0.0000 0.8439
O ×2 at 0.8041 0.5000 0.0715
O ×2 at 0.6844 0.0000 0.4132
O ×2 at 0.9469 0.0000 0.7870
O ×2 at 0.6884 0.5000 0.1497
O ×2 at 0.6948 0.5000 0.6737
O ×2 at 0.9405 0.5000 0.0130
O ×2 at 0.6940 0.0000 0.9001
O ×2 at 0.9490 0.0000 0.2982
O ×2 at 0.9501 0.5000 0.5450
Volume 272.2 Å³ per formula unit, formation energy -1.801 eV/atom

### Li9Co5Mn2O16
Space group P-1 (No. 2), 32 atoms in the conventional cell
Cell: a = 4.856 Å, b = 5.621 Å, c = 9.462 Å, α = 81.46 °, β = 85.30 °, γ = 90.00 °
Li ×2 at 0.6132 0.1908 0.2504
Li ×2 at 0.1362 0.4380 0.2485
Li ×2 at 0.1293 0.9369 0.2520
Li ×2 at 0.6130 0.6841 0.2504
Li ×1 at 0.5000 0.5000 0.0000
Mn ×2 at 0.0000 0.2542 0.0000
Co ×2 at 0.7503 0.8750 0.5002
Co ×2 at 0.7505 0.3750 0.4998
Co ×1 at 0.5000 0.0000 0.0000
O ×2 at 0.8369 0.4713 0.1149
O ×2 at 0.5651 0.0981 0.6089
O ×2 at 0.3018 0.7336 0.1133
O ×2 at 0.3018 0.2098 0.1133
O ×2 at 0.0672 0.8482 0.6087
O ×2 at 0.8133 0.9723 0.1108
O ×2 at 0.5656 0.5973 0.6099
O ×2 at 0.0665 0.3476 0.6085
Volume 254.5 Å³ per formula unit, formation energy -1.920 eV/atom

### Li4Co2MnO7
Space group C2/m (No. 12), 56 atoms in the conventional cell
Cell: a = 19.190 Å, b = 2.838 Å, c = 9.537 Å, β = 114.43 °
Li ×2 at 0.5000 0.0000 0.5000
Li ×4 at 0.2908 0.5000 0.6519
Li ×4 at 0.0791 0.0000 0.8079
Li ×4 at 0.3650 0.0000 0.9238
Li ×2 at 0.5000 0.5000 0.0000
Mn ×4 at 0.3537 0.5000 0.4229
Co ×4 at 0.4408 0.0000 0.7384
Co ×4 at 0.2163 0.5000 0.8614
O ×4 at 0.3814 0.0000 0.3171
O ×4 at 0.1799 0.5000 0.4894
O ×4 at 0.4496 0.5000 0.5846
O ×4 at 0.2432 0.0000 0.7568
O ×4 at 0.0357 0.5000 0.8822
O ×4 at 0.3109 0.5000 0.0367
O ×4 at 0.1076 0.0000 0.1906
Volume 118.2 Å³ per formula unit, formation energy -1.862 eV/atom

### Li7Co3Mn2O12
Space group Cm (No. 8), 48 atoms in the conventional cell
Cell: a = 12.266 Å, b = 2.824 Å, c = 11.586 Å, β = 104.33 °
Li ×2 at 0.9993 0.0000 0.2438
Li ×2 at 0.8298 0.5000 0.6020
Li ×2 at 0.6737 0.0000 0.4190
Li ×2 at 0.9893 0.0000 0.7578
Li ×2 at 0.6761 0.0000 0.9058
Li ×2 at 0.8285 0.5000 0.0740
Li ×2 at 0.8298 0.5000 0.8257
Mn ×2 at 0.9954 0.0000 0.9981
Mn ×2 at 0.9999 0.0000 0.5000
Co ×2 at 0.8339 0.5000 0.3321
Co ×2 at 0.6683 0.0000 0.6694
Co ×2 at 0.6688 0.0000 0.1679
O ×2 at 0.5083 0.0000 0.1189
O ×2 at 0.8399 0.0000 0.4455
O ×2 at 0.6748 0.5000 0.2828
O ×2 at 0.9996 0.5000 0.6084
O ×2 at 0.6605 0.5000 0.7750
O ×2 at 0.8466 0.0000 0.9667
O ×2 at 0.9969 0.5000 0.3847
O ×2 at 0.8242 0.0000 0.7056
O ×2 at 0.6568 0.5000 0.5457
O ×2 at 0.5050 0.0000 0.8934
O ×2 at 0.6633 0.5000 0.0565
O ×2 at 0.8291 0.0000 0.2211
Volume 194.4 Å³ per formula unit, formation energy -1.923 eV/atom